# Reaction energies between solids at 0 K (computed)

Sr3N2 + 2 YI3 = 3 SrI2 + 2 YN
Formation energies (eV): Sr3N2 -2.964; YI3 -6.544; SrI2 -5.885; YN -3.855.
ΔE = 3×(-5.885) + 2×(-3.855) − 1×(-2.964) − 2×(-6.544) ≈ -9.31 ± 0.4 eV

2 NaBr + ZnSe = Na2Se + ZnBr2
Formation energies (eV): NaBr -3.680; ZnSe -1.846; Na2Se -3.805; ZnBr2 -3.321.
ΔE = 1×(-3.805) + 1×(-3.321) − 2×(-3.680) − 1×(-1.846) ≈ 2.08 ± 0.18 eV

3 K2Te + Cd3N2 = 2 K3N + 3 CdTe
Formation energies (eV): K2Te -3.557; Cd3N2 2.368; K3N 1.928; CdTe -1.063.
ΔE = 2×(1.928) + 3×(-1.063) − 3×(-3.557) − 1×(2.368) ≈ 8.97 ± 0.5 eV

Na2O + BaSe = Na2Se + BaO
Formation energies (eV): Na2O -4.29; BaSe -4.79; Na2Se -3.80; BaO -5.73.
ΔE = 1×(-3.80) + 1×(-5.73) − 1×(-4.29) − 1×(-4.79) = -0.45 ± 0.15 eV

2 Ca3N2 + 3 ZrO2 = 6 CaO + Zr3N4
Formation energies (eV): Ca3N2 -4.216; ZrO2 -11.399; CaO -6.584; Zr3N4 -11.784.
ΔE = 6×(-6.584) + 1×(-11.784) − 2×(-4.216) − 3×(-11.399) ≈ -8.66 ± 0.6 eV

3 MgSe + 2 LuCl3 = 3 MgCl2 + Lu2Se3
Formation energies (eV): MgSe -3.044; LuCl3 -9.879; MgCl2 -6.670; Lu2Se3 -10.598.
ΔE = 3×(-6.670) + 1×(-10.598) − 3×(-3.044) − 2×(-9.879) ≈ -1.72 ± 0.4 eV

---

2 La2O3 + 3 HfBr4 -> 4 LaBr3 + 3 HfO2   -1197 ± 40 kJ/mol
2 ZnI2 + HfF4 -> 2 ZnF2 + HfI4   334 ± 8 kJ/mol
2 AgCl + CdBr2 -> 2 AgBr + CdCl2   -22 ± 5 kJ/mol
4 NaI + HfBr4 -> 4 NaBr + HfI4   -48 ± 9 kJ/mol
3 ZnF2 + 2 LuI3 -> 3 ZnI2 + 2 LuF3   -585 ± 12 kJ/mol
2 SrF2 + ZrI4 -> 2 SrI2 + ZrF4   -92 ± 8 kJ/mol